# Polymorphs of LaTiO3 (computed, ±0.8 kcal/mol)

1) Pnma, 62.1 Å³ per formula unit, energy above the lowest 0.0 kcal/mol; a = 5.617 Å, b = 7.868 Å, c = 5.617 Å
   La (0.556, 0.750, 0.991): 10 O at 2.41–3.25 Å
   Ti (0.000, 0.500, 0.000): 6 O at 2.02–2.07 Å
   O (0.201, 0.457, 0.292): 2 Ti at 2.02–2.07 Å, 3 La at 2.45–2.73 Å
   O (0.007, 0.250, 0.915): 2 Ti at 2.02 Å, 4 La at 2.41–3.25 Å

2) Pm-3m, 60.1 Å³ per formula unit, energy above the lowest 7.8 kcal/mol; a = 3.918 Å
   La (0.500, 0.500, 0.500): 12 O at 2.77 Å
   Ti (0.000, 0.000, 0.000): 6 O at 1.96 Å
   O (0.500, 0.000, 0.000): 2 Ti at 1.96 Å, 4 La at 2.77 Å

---

# Polymorphs of LaTiTaO6 (±1.4 kcal/mol)

a) C2, 116.8 Å³ per formula unit, relative energy 3.1 kcal/mol
   La: 8 O at 2.41–2.74 Å
   Ta: 6 O at 1.91–2.04 Å
   Ti: 6 O at 1.87–2.01 Å
   O: 1 Ti at 1.87–2.01 Å, 1 Ta at 1.91–2.04 Å, 1 to 2 La at 2.41–2.74 Å

b) Pna2_1, 111.8 Å³ per formula unit, relative energy 0.0 kcal/mol
   La: 9 O at 2.46–3.35 Å
   Ta: 6 O at 1.88–2.15 Å
   Ti: 6 O at 1.85–2.15 Å
   O: 1 Ta at 1.88–2.15 Å, 1 Ti at 1.85–2.15 Å, 1 to 2 La at 2.46–3.35 Å

---

# Polymorphs of LaTmS3 (±0.8 kcal/mol)

a) Pnma, 115.5 Å³ per formula unit, energy above the lowest 0.0 kcal/mol
   La: 8 S at 2.85–3.52 Å
   Tm: 6 to 7 S at 2.60–2.83 Å
   S: 1 to 3 Tm at 2.60–2.83 Å, 2 to 4 La at 2.85–3.52 Å
b) P2_1/m, 115.0 Å³ per formula unit, energy above the lowest 0.7 kcal/mol
   La: 8 S at 2.86–3.46 Å
   Tm: 6 to 7 S at 2.59–2.91 Å
   S: 1 to 4 Tm at 2.59–2.91 Å, 1 to 4 La at 2.86–3.46 Å

---

# Polymorphs of LaU3 (±3 kJ/mol)

1) Cmcm, 102.2 Å³ per formula unit, energy above the lowest 0.0 kJ/mol; a = 6.560 Å, b = 12.465 Å, c = 5.001 Å
   La (0.000, 0.221, 0.250): 13 U at 3.37–4.70 Å, 6 La at 4.19–5.00 Å
   U (0.790, 0.045, 0.750): 12 U at 2.60–4.69 Å, 4 La at 3.49–3.60 Å
   U (0.000, 0.402, 0.750): 10 U at 2.60–4.66 Å, 5 La at 3.37–4.70 Å

2) Pm-3m, 100.5 Å³ per formula unit, energy above the lowest 71.9 kJ/mol; a = 4.649 Å
   La (0.500, 0.500, 0.500): 12 U at 3.29 Å, 6 La at 4.65 Å
   U (0.500, 0.000, 0.000): 14 U at 3.29–4.65 Å, 4 La at 3.29 Å

---

# Polymorphs of LaUO4 (±7 meV/atom)

A) R-3m, 82.5 Å³ per formula unit, energy above the lowest 0 meV/atom; a = 3.912 Å, c = 18.674 Å
   La (0.000, 0.000, 0.000): 8 O at 2.46–2.52 Å
   U (0.667, 0.333, 0.833): 8 O at 2.13–2.34 Å
   O (0.667, 0.333, 0.719): 1 U at 2.13 Å, 3 La at 2.46 Å
   O (0.000, 0.000, 0.865): 3 U at 2.34 Å, 1 La at 2.52 Å
B) P4/mmm, 81.6 Å³ per formula unit, energy above the lowest 57 meV/atom; a = 3.820 Å, c = 5.595 Å
   La (0.000, 0.000, 0.500): 8 O at 2.45 Å
   U (0.500, 0.500, 0.000): 8 O at 2.29 Å
   O (0.500, 0.000, 0.225): 2 U at 2.29 Å, 2 La at 2.45 Å

---

# Polymorphs of LaWN3

1) P2_1/m, 84.2 Å³ per formula unit, relative energy 101 meV/atom; a = 5.810 Å, b = 3.887 Å, c = 7.891 Å, β = 109.1 °
   La (0.243, 0.250, 0.191): 6 N at 2.44–2.59 Å
   W (0.146, 0.250, 0.667): 5 N at 1.79–2.08 Å
   N (0.045, 0.250, 0.867): 1 W at 1.85 Å, 3 La at 2.44–2.51 Å
   N (0.968, 0.250, 0.391): 3 W at 2.06–2.08 Å, 1 La at 2.59 Å
   N (0.471, 0.250, 0.731): 1 W at 1.79 Å, 2 La at 2.50 Å

2) Pc, 64.1 Å³ per formula unit, relative energy 11 meV/atom; a = 4.033 Å, b = 5.614 Å, c = 5.667 Å, β = 90.3 °
   La (0.510, 0.242, 0.398): 12 N at 2.49–3.27 Å
   W (0.025, 0.743, 0.395): 6 N at 1.87–2.19 Å
   N (0.989, 0.542, 0.724): 2 W at 1.88–2.18 Å, 4 La at 2.49–3.27 Å
   N (0.985, 0.966, 0.152): 2 W at 1.87–2.19 Å, 4 La at 2.66–2.96 Å
   N (0.490, 0.747, 0.439): 2 W at 1.89–2.17 Å, 4 La at 2.60–3.07 Å

3) C2/c, 81.1 Å³ per formula unit, relative energy 95 meV/atom; a = 10.820 Å, b = 10.032 Å, c = 6.268 Å, β = 107.5 °
   La (0.000, 0.093, 0.750): 6 N at 2.42–2.56 Å
   La (0.000, 0.317, 0.250): 8 N at 2.53–3.01 Å
   W (0.791, 0.410, 0.745): 4 N at 1.78–1.96 Å
   N (0.148, 0.475, 0.000): 2 W at 1.92–1.96 Å, 2 La at 2.81–3.01 Å
   N (0.866, 0.256, 0.857): 1 W at 1.78 Å, 2 La at 2.42–2.53 Å
   N (0.385, 0.388, 0.846): 1 W at 1.83 Å, 3 La at 2.47–2.56 Å

4) R3c, 64.0 Å³ per formula unit, relative energy 0 meV/atom; a = 5.663 Å, c = 13.821 Å
   La (0.333, 0.667, 0.907): 12 N at 2.56–3.12 Å
   W (0.333, 0.667, 0.654): 6 N at 1.88–2.18 Å
   N (0.450, 0.999, 0.257): 2 W at 1.88–2.18 Å, 4 La at 2.56–3.12 Å

5) R3m, 64.3 Å³ per formula unit, relative energy 19 meV/atom; a = 5.648 Å, c = 6.984 Å
   La (0.333, 0.667, 0.189): 12 N at 2.60–3.09 Å
   W (0.000, 0.000, 0.026): 6 N at 1.87–2.17 Å
   N (0.497, 0.994, 0.483): 2 W at 1.87–2.17 Å, 4 La at 2.60–3.09 Å